Crystal structures (calculated, ±1.2 kcal/mol per atom)

### Al3BC
Space group P6_3/mmc (No. 194), 10 atoms in the conventional cell
Cell: a = 3.476 Å, c = 11.478 Å
Al ×4 at 0.6667 0.3333 0.9243
Al ×2 at 0.0000 0.0000 0.7500
B ×2 at 0.0000 0.0000 0.0000
C ×2 at 0.3333 0.6667 0.2500
Volume 60.0 Å³ per formula unit, formation energy -24 kcal/mol

---

### Cs2VF6
Space group Cmcm (No. 63), 36 atoms in the conventional cell
Cell: a = 6.136 Å, b = 14.429 Å, c = 7.170 Å
Cs ×4 at 0.0000 0.4532 0.7500
Cs ×4 at 0.5000 0.2712 0.7500
V ×4 at 0.0000 0.1143 0.7500
F ×4 at 0.0000 0.2408 0.7500
F ×4 at 0.5000 0.4919 0.7500
F ×16 at 0.2192 0.1176 0.9308
Volume 158.7 Å³ per formula unit, formation energy -649 kcal/mol

* * *

Crystal structure

### LaY
Space group R3m (No. 160), 18 atoms in the conventional cell
Cell: a = 3.682 Å, c = 53.720 Å
La ×3 at 0.3333 0.6667 0.0534; neighbours 3 Y at 3.66 Å, 9 La at 3.68–3.83 Å
La ×3 at 0.6667 0.3333 0.2235; neighbours 6 Y at 3.65–3.68 Å, 6 La at 3.68 Å
La ×3 at 0.0000 0.0000 0.1128; neighbours 3 Y at 3.63 Å, 9 La at 3.68–3.83 Å
Y ×3 at 0.3333 0.6667 0.2787; neighbours 9 Y at 3.53–3.68 Å, 3 La at 3.65 Å
Y ×3 at 0.6667 0.3333 0.3312; neighbours 9 Y at 3.53–3.68 Å, 3 La at 3.66 Å
Y ×3 at 0.3333 0.6667 0.1675; neighbours 6 La at 3.63–3.68 Å, 6 Y at 3.68 Å
Volume 70.1 Å³ per formula unit, formation energy 1 kcal/mol
Same arrangement of atoms: PrY, NdDy